Crystal structures (calculated, ±0.03 eV/atom)

### Rb2Ta15O32
Space group R-3 (No. 148), 147 atoms in the conventional cell
Cell: a = 7.784 Å, c = 35.785 Å
Rb ×6 at 0.0000 0.0000 0.8602
Ta ×3 at 0.6667 0.3333 0.8333
Ta ×18 at 0.0725 0.4729 0.9007
Ta ×18 at 0.2152 0.1957 0.9674
Ta ×6 at 0.6667 0.3333 0.9710
O ×18 at 0.4580 0.1286 0.8655
O ×18 at 0.2742 0.4301 0.8765
O ×6 at 0.3333 0.6667 0.9302
O ×18 at 0.0253 0.2350 0.9337
O ×18 at 0.8281 0.2564 0.9999
O ×18 at 0.4288 0.1572 0.7281
Volume 625.9 Å³ per formula unit, formation energy -2.909 eV/atom
Same arrangement of atoms: K2Ta15O32

---

### RbTaO3
Space group C2/m (No. 12), 40 atoms in the conventional cell
Cell: a = 9.575 Å, b = 8.491 Å, c = 8.102 Å, β = 95.33 °
Rb ×4 at 0.3379 0.0000 0.2611
Rb ×4 at 0.5000 0.7339 0.0000
Ta ×4 at 0.5000 0.6903 0.5000
Ta ×4 at 0.2594 0.0000 0.6965
O ×4 at 0.8764 0.0000 0.5504
O ×8 at 0.3864 0.1599 0.6022
O ×4 at 0.6674 0.0000 0.0893
O ×8 at 0.3803 0.6683 0.2866
Volume 82.0 Å³ per formula unit, formation energy -2.859 eV/atom